## Crystal structure (computed, ±0.03 eV/atom)

VSb3P4O16
Space group P1 (No. 1), 24 atoms in the conventional cell
Cell: a = 4.990 Å, b = 7.185 Å, c = 9.446 Å, α = 88.43 °, β = 83.99 °, γ = 86.12 °
V ×1 at 0.0869 0.2031 0.2696; neighbours 5 O at 1.90–2.21 Å
Sb ×1 at 0.8470 0.7574 0.6884; neighbours 4 O at 2.00–2.22 Å
Sb ×1 at 0.7583 0.7188 0.1824; neighbours 4 O at 1.99–2.26 Å
Sb ×1 at 0.3325 0.2630 0.8213; neighbours 4 O at 1.98–2.37 Å
P ×1 at 0.8299 0.2150 0.6030; neighbours 4 O at 1.51–1.55 Å
P ×1 at 0.6865 0.2858 0.1004; neighbours 4 O at 1.50–1.58 Å
P ×1 at 0.2556 0.7171 0.9102; neighbours 4 O at 1.51–1.57 Å
P ×1 at 0.2328 0.7920 0.3918; neighbours 4 O at 1.52–1.56 Å
O ×1 at 0.8602 0.2363 0.4424; neighbours 1 P at 1.51 Å, 1 V at 1.90 Å
O ×1 at 0.7245 0.0237 0.6532; neighbours 1 P at 1.55 Å, 1 Sb at 2.00 Å
O ×1 at 0.5995 0.3526 0.6659; neighbours 1 P at 1.54 Å, 1 Sb at 2.00 Å
O ×1 at 0.9534 0.7330 0.3545; neighbours 1 P at 1.56 Å, 1 Sb at 1.99 Å
O ×1 at 0.5423 0.7736 0.8770; neighbours 1 P at 1.51 Å, 1 Sb at 2.22 Å
O ×1 at 0.8506 0.1072 0.1485; neighbours 1 P at 1.56 Å, 1 V at 1.90 Å
O ×1 at 0.8380 0.4325 0.1780; neighbours 1 P at 1.58 Å, 1 Sb at 2.07 Å, 1 V at 2.21 Å
O ×1 at 0.7138 0.3159 0.9414; neighbours 1 P at 1.50 Å, 1 Sb at 2.37 Å
O ×1 at 0.1800 0.7072 0.0693; neighbours 1 P at 1.51 Å, 1 Sb at 2.26 Å
O ×1 at 0.2075 0.5297 0.8387; neighbours 1 P at 1.57 Å, 1 Sb at 1.98 Å
O ×1 at 0.0577 0.8551 0.8359; neighbours 1 P at 1.56 Å, 1 Sb at 2.00 Å
O ×1 at 0.3903 0.2942 0.1568; neighbours 1 P at 1.52 Å, 1 V at 1.90 Å
O ×1 at 0.0957 0.2550 0.6563; neighbours 1 P at 1.51 Å, 1 Sb at 2.06 Å
O ×1 at 0.4544 0.6447 0.3427; neighbours 1 P at 1.52 Å, 1 Sb at 2.11 Å
O ×1 at 0.2968 0.9782 0.3183; neighbours 1 P at 1.53 Å, 1 V at 1.94 Å
O ×1 at 0.2057 0.8088 0.5538; neighbours 1 P at 1.53 Å, 1 Sb at 2.13 Å
Volume 336.0 Å³ per formula unit, formation energy -2.194 eV/atom